## Crystal structures (computed, ±5 kJ/mol per atom)

Na3HfTaSi3O12
Space group Cc (No. 9), 80 atoms in the conventional cell
Cell: a = 15.571 Å, b = 9.023 Å, c = 8.962 Å, β = 124.88 °
Na ×4 at 0.7559 0.2278 0.9955; neighbours 6 O at 2.32–2.64 Å
Na ×4 at 0.4991 0.1123 0.7485; neighbours 8 O at 2.42–2.93 Å
Na ×4 at 0.1764 0.9368 0.2349; neighbours 7 O at 2.38–2.97 Å
Hf ×4 at 0.6035 0.2482 0.5670; neighbours 6 O at 1.97–2.13 Å
Ta ×4 at 0.3957 0.2539 0.9392; neighbours 6 O at 1.90–2.05 Å
Si ×4 at 0.4990 0.4565 0.7614; neighbours 4 O at 1.60–1.65 Å
Si ×4 at 0.3556 0.8964 0.7606; neighbours 4 O at 1.60–1.66 Å
Si ×4 at 0.6440 0.8918 0.7418; neighbours 4 O at 1.60–1.65 Å
O ×4 at 0.6527 0.0684 0.7437; neighbours 1 Si at 1.60 Å, 1 Hf at 2.08 Å, 2 Na at 2.37–2.45 Å
O ×4 at 0.3499 0.0780 0.7640; neighbours 1 Si at 1.64 Å, 1 Ta at 2.05 Å, 3 Na at 2.42–2.64 Å
O ×4 at 0.4399 0.5746 0.5892; neighbours 1 Si at 1.65 Å, 1 Ta at 1.90 Å
O ×4 at 0.0653 0.0506 0.9448; neighbours 1 Si at 1.60 Å, 1 Hf at 2.03 Å, 1 Na at 2.38 Å
O ×4 at 0.2537 0.8321 0.7408; neighbours 1 Si at 1.60 Å, 1 Hf at 2.07 Å, 2 Na at 2.39–2.45 Å
O ×4 at 0.7444 0.8071 0.7686; neighbours 1 Si at 1.63 Å, 1 Ta at 2.00 Å, 2 Na at 2.39–2.57 Å
O ×4 at 0.3646 0.8591 0.5890; neighbours 1 Si at 1.66 Å, 1 Ta at 1.95 Å, 2 Na at 2.87–2.92 Å
O ×4 at 0.6310 0.8469 0.9004; neighbours 1 Si at 1.60 Å, 1 Hf at 1.97 Å, 1 Na at 2.93 Å
O ×4 at 0.4575 0.8376 0.9469; neighbours 1 Si at 1.60 Å, 1 Hf at 2.03 Å, 1 Na at 2.43 Å
O ×4 at 0.5394 0.8253 0.5530; neighbours 1 Si at 1.65 Å, 1 Ta at 1.99 Å, 2 Na at 2.49–2.97 Å
O ×4 at 0.5804 0.3514 0.7547; neighbours 1 Si at 1.61 Å, 1 Hf at 2.13 Å, 3 Na at 2.49–2.57 Å
O ×4 at 0.4119 0.3529 0.7561; neighbours 1 Si at 1.63 Å, 1 Ta at 2.01 Å, 2 Na at 2.32–2.58 Å
Volume 258.2 Å³ per formula unit, formation energy -5915 kJ/mol

FeSCl7
Space group P2_1/c (No. 14), 36 atoms in the conventional cell
Cell: a = 6.345 Å, b = 12.110 Å, c = 13.311 Å, β = 102.32 °
Fe ×4 at 0.8899 0.5182 0.7669; neighbours 4 Cl at 2.19 Å
S ×4 at 0.5318 0.2524 0.0862; neighbours 3 Cl at 1.98 Å
Cl ×4 at 0.3490 0.3501 0.9834; neighbours 1 S at 1.98 Å
Cl ×4 at 0.6825 0.8571 0.8864; neighbours 1 S at 1.99 Å
Cl ×4 at 0.1120 0.9219 0.4065; neighbours 1 Fe at 2.20 Å
Cl ×4 at 0.0084 0.9451 0.1274; neighbours 1 Fe at 2.19 Å
Cl ×4 at 0.4273 0.4035 0.2478; neighbours 1 Fe at 2.20 Å
Cl ×4 at 0.6865 0.1657 0.9979; neighbours 1 S at 1.98 Å
Cl ×4 at 0.8579 0.1620 0.2783; neighbours 1 Fe at 2.20 Å
Volume 249.8 Å³ per formula unit, formation energy -544 kJ/mol

Ba2MgZn
Space group Imm2 (No. 44), 8 atoms in the conventional cell
Cell: a = 3.999 Å, b = 5.946 Å, c = 11.958 Å
Ba ×2 at 0.5000 0.5000 0.3572; neighbours 4 Zn at 3.63 Å, 6 Ba at 3.74–4.21 Å, 4 Mg at 3.92–3.97 Å
Ba ×2 at 0.5000 0.0000 0.1672; neighbours 2 Zn at 3.47 Å, 6 Ba at 3.74–4.21 Å, 4 Mg at 3.77 Å
Mg ×2 at 0.0000 0.5000 0.0703; neighbours 2 Zn at 2.82 Å, 8 Ba at 3.77–3.97 Å
Zn ×2 at 0.0000 0.0000 0.4046; neighbours 2 Mg at 2.82 Å, 6 Ba at 3.47–3.63 Å
Volume 142.2 Å³ per formula unit, formation energy -30 kJ/mol

### Pr2MoC2
Space group P4_2/mnm (No. 136), 20 atoms in the conventional cell
Cell: a = 5.768 Å, c = 10.358 Å
Pr ×8 at 0.3051 0.3051 0.6558; neighbours 4 C at 2.49–2.64 Å, 10 Pr at 3.18–4.98 Å, 5 Mo at 3.30–3.57 Å
Mo ×4 at 0.6766 0.6766 0.0000; neighbours 4 C at 2.08–2.13 Å, 1 Mo at 2.88 Å, 10 Pr at 3.30–3.57 Å
C ×4 at 0.0000 0.5000 0.0000; neighbours 2 Mo at 2.13 Å, 4 Pr at 2.64 Å
C ×4 at 0.5000 0.5000 0.8555; neighbours 2 Mo at 2.08 Å, 4 Pr at 2.49–2.61 Å
Volume 86.2 Å³ per formula unit, formation energy -145 kJ/mol

---

### Ce3InC
Space group Cm (No. 8), 10 atoms in the conventional cell
Cell: a = 8.717 Å, b = 9.064 Å, c = 6.285 Å, β = 91.59 °
Ce ×4 at 0.3084 0.7151 0.5891; neighbours 1 C at 2.28 Å, 2 In at 3.15–3.23 Å, 7 Ce at 3.90–5.07 Å
Ce ×2 at 0.5892 0.0000 0.0251; neighbours 1 C at 2.28 Å, 2 In at 3.14–3.23 Å, 8 Ce at 3.91–5.07 Å
In ×2 at 0.5266 0.0000 0.5299; neighbours 1 C at 2.54 Å, 6 Ce at 3.14–3.23 Å
C ×2 at 0.7674 0.0000 0.7667; neighbours 3 Ce at 2.28 Å, 1 In at 2.54 Å
Volume 248.2 Å³ per formula unit, formation energy 284 kJ/mol

---

### TbAl2Si2
Space group P-3m1 (No. 164), 5 atoms in the conventional cell
Cell: a = 4.160 Å, c = 6.596 Å
Tb ×1 at 0.0000 0.0000 0.0000; neighbours 6 Si at 2.95 Å, 6 Al at 3.36 Å, 6 Tb at 4.16 Å
Al ×2 at 0.6667 0.3333 0.3569; neighbours 4 Si at 2.49–2.53 Å, 3 Tb at 3.36 Å
Si ×2 at 0.6667 0.3333 0.7407; neighbours 4 Al at 2.49–2.53 Å, 3 Tb at 2.95 Å
Volume 98.9 Å³ per formula unit, formation energy -202 kJ/mol